M2Nb2O7, M = Tb, Dy, Er, Tm and Lu, space group I4_1md (No. 109) (calculated, from a machine-learned potential, ±0.03 eV per atom)

compound  a (Å)  c (Å)   volume per formula unit (Å³)  formation energy from the elements (eV per formula unit)
Tb2Nb2O7  7.210  10.386  135.0                         -36.27
Dy2Nb2O7  7.188  10.352  133.7                         -36.37
Er2Nb2O7  7.154  10.301  131.8                         -36.55
Tm2Nb2O7  7.136  10.278  130.8                         -36.48
Lu2Nb2O7  7.111  10.240  129.5                         -36.48

* * *

Bond lengths by coordination number

bond,neighbours,"average length, median (Å)","average length, middle 80% (Å)",crystals,example
Nb(II)–O,6,2.18,2.14–2.23,17,Mg6ZnNbO8

* * *

Reaction energies between solids at 0 K

Nb2O5 + 3 Nd2O3 -> 2 Nd3NbO7   -3.00 ± 0.4 eV
BaF2 + 2 TeF4 -> BaTe2F10   -0.83 ± 0.4 eV
K2Se + ZnSe -> K2ZnSe2   -0.52 ± 0.15 eV
ZrCl4 + SnCl2 -> ZrSnCl6   0.26 ± 0.06 eV
UF6 + 2 NaF -> Na2UF8   -0.26 ± 0.08 eV
3 Li2O + 2 ZrO2 -> Li6Zr2O7   -1.27 ± 0.2 eV
4 SiS2 + 3 Pr2S3 -> Pr6Si4S17   -0.93 ± 0.6 eV
ZnS + Na2S -> Na2ZnS2   -0.06 ± 0.11 eV

* * *

Nb2O5 + 4 Li2O → Li8Nb2O9   −94 ± 7 kcal/mol
AgBr + 2 RbBr → Rb2AgBr3   −2 ± 1 kcal/mol

* * *

Polymorphs of NbO (±1.3 kJ/mol)

A) Pm-3m, 24.6 Å³ per formula unit, relative energy 0.0 kJ/mol; a = 4.196 Å
   Nb (0.500, 0.000, 0.500): 4 O at 2.10 Å
   O (0.000, 0.500, 0.000): 4 Nb at 2.10 Å
B) R-3m, 21.5 Å³ per formula unit, relative energy 83.7 kJ/mol; a = 2.810 Å, c = 9.420 Å
   Nb (0.667, 0.333, 0.333): 6 O at 2.26 Å, 6 Nb at 2.81 Å
   O (0.333, 0.667, 0.167): 6 Nb at 2.26 Å
C) P4/mmm, 32.3 Å³ per formula unit, relative energy 193.7 kJ/mol; a = 2.903 Å, c = 3.832 Å
   Nb (0.500, 0.500, 0.000): 2 O at 1.92 Å
   O (0.500, 0.500, 0.500): 2 Nb at 1.92 Å

* * *

Lowest-energy products of mixtures of solids, 0 K

3 Nb2O5 + 10 Gd ⟶ 6 Nb + 5 Gd2O3   -822 ± 14 kcal/mol
GdBr3 + SmBr3: no products of lower energy found
CoF2 + Pt: no products of lower energy found
AgBr + BeBr2: no products of lower energy found
AuF3 + LiF ⟶ LiAuF4   -13 ± 1 kcal/mol
2 CuO + 2 Cs2O ⟶ Cs2O2 + 2 CsCuO   -38 ± 4 kcal/mol
Ac2O3 + NiO: no products of lower energy found
ErN + Li: no products of lower energy found

* * *

Polymorphs of NbO3 (±0.6 kcal/mol)

A) P4mm, 60.3 Å³ per formula unit, relative energy 2.5 kcal/mol; a = 3.918 Å, c = 3.927 Å
   Nb (0.500, 0.500, 0.988): 6 O at 1.91–2.02 Å
   O (0.000, 0.500, 0.007): 2 Nb at 1.96 Å
   O (0.500, 0.500, 0.502): 2 Nb at 1.91–2.02 Å

B) P2_1/m, 40.7 Å³ per formula unit, relative energy 2.5 kcal/mol; a = 5.260 Å, b = 3.186 Å, c = 5.310 Å, β = 113.7 °
   Nb (0.634, 0.250, 0.302): 9 O at 2.02–2.35 Å
   O (0.386, 0.750, 0.327): 3 Nb at 2.02–2.10 Å
   O (0.690, 0.750, 0.082): 3 Nb at 2.06 Å
   O (0.939, 0.750, 0.595): 3 Nb at 2.09–2.35 Å

C) P2_1, 57.7 Å³ per formula unit, relative energy 0.0 kcal/mol; a = 3.741 Å, b = 5.553 Å, c = 5.560 Å, β = 91.4 °
   Nb (0.015, 0.484, 0.730): 6 O at 1.86–2.15 Å
   O (0.003, 0.210, 0.538): 2 Nb at 1.86–1.94 Å
   O (0.996, 0.804, 0.947): 2 Nb at 2.06–2.15 Å
   O (0.489, 0.003, 0.193): 2 Nb at 1.90–1.95 Å

* * *

Coordination of Nb by O alone, 9637 crystal sites

- 6: share 96%
- other: share 4%

* * *

Lowest-energy products of mixtures of solids, 0 K

3 Nb2O5 + 10 Sc ⟶ 6 Nb + 5 Sc2O3
Formation energies (kcal/mol): Nb2O5 -458.6; Sc 0.0; Nb 0.0; Sc2O3 -459.5.
ΔE = 6×(0.0) + 5×(-459.5) − 3×(-458.6) − 10×(0.0) ≈ -922 ± 14 kcal/mol

BN + LaN ⟶ LaBN2
Formation energies (kcal/mol): BN -62; LaN -65; LaBN2 -135.
ΔE = 1×(-135) − 1×(-62) − 1×(-65) = -8 ± 3 kcal/mol

TiSe2 + Ag2Se: no products of lower energy found

* * *

Crystal structures (±3 kJ/mol per atom)

### Ta2Nb3O12
Space group Pbcn (No. 60), 68 atoms in the conventional cell
Cell: a = 13.464 Å, b = 8.629 Å, c = 9.669 Å
Ta ×8 at 0.1195 0.7292 0.0178; neighbours 6 O at 1.85–2.18 Å
Nb ×4 at 0.5000 0.0324 0.2500; neighbours 6 O at 1.93–2.28 Å
Nb ×8 at 0.1336 0.8740 0.3637; neighbours 4 O at 1.80–1.89 Å
O ×8 at 0.0969 0.9330 0.9227; neighbours 1 Nb at 1.83 Å, 1 Ta at 2.01 Å
O ×8 at 0.3740 0.9217 0.6642; neighbours 1 Ta at 1.93 Å, 1 Nb at 1.93 Å
O ×8 at 0.5580 0.8866 0.1180; neighbours 1 Ta at 1.85 Å, 1 Nb at 1.95 Å
O ×8 at 0.1538 0.8843 0.1796; neighbours 1 Nb at 1.80 Å, 1 Ta at 2.11 Å
O ×8 at 0.7527 0.7963 0.0452; neighbours 1 Nb at 1.89 Å, 1 Ta at 1.91 Å
O ×8 at 0.0284 0.7384 0.3920; neighbours 2 Nb at 1.86–2.28 Å, 1 Ta at 2.18 Å
Volume 280.8 Å³ per formula unit, formation energy -4539 kJ/mol

---

### TbNbO4
Space group C2/c (No. 15), 24 atoms in the conventional cell
Cell: a = 7.014 Å, b = 10.969 Å, c = 5.064 Å, β = 130.82 °
Tb ×4 at 0.5000 0.3707 0.2500; neighbours 8 O at 2.32–2.43 Å
Nb ×4 at 0.0000 0.3968 0.2500; neighbours 6 O at 1.85–2.37 Å
O ×8 at 0.1553 0.7096 0.6590; neighbours 1 Nb at 1.85 Å, 2 Tb at 2.32–2.38 Å
O ×8 at 0.7566 0.5315 0.2921; neighbours 2 Nb at 1.93–2.37 Å, 2 Tb at 2.34–2.43 Å
Volume 73.7 Å³ per formula unit, formation energy -1990 kJ/mol

---

### Tb4Nb4O11
Space group Pbam (No. 55), 76 atoms in the conventional cell
Cell: a = 10.798 Å, b = 16.007 Å, c = 5.807 Å
Tb ×4 at 0.5798 0.0997 0.5000; neighbours 7 O at 2.27–2.40 Å
Tb ×4 at 0.6027 0.2366 0.0000; neighbours 7 O at 2.24–2.60 Å
Tb ×4 at 0.6139 0.9201 0.0000; neighbours 7 O at 2.24–2.69 Å
Tb ×4 at 0.6855 0.7757 0.5000; neighbours 7 O at 2.31–2.39 Å
Nb ×4 at 0.5916 0.4343 0.0000; neighbours 4 O at 2.12–2.16 Å, 5 Nb at 2.85–2.89 Å
Nb ×4 at 0.5949 0.4307 0.5000; neighbours 4 O at 2.13–2.17 Å, 4 Nb at 2.88–2.90 Å
Nb ×8 at 0.6338 0.5851 0.2497; neighbours 5 O at 2.07–2.11 Å, 5 Nb at 2.85–2.90 Å
O ×4 at 0.5000 0.0000 0.2469; neighbours 4 Tb at 2.28–2.33 Å
O ×4 at 0.5521 0.6593 0.5000; neighbours 3 Nb at 2.07–2.14 Å, 1 Tb at 2.35 Å
O ×8 at 0.5374 0.8264 0.2483; neighbours 4 Tb at 2.24–2.32 Å
O ×4 at 0.5487 0.6583 0.0000; neighbours 3 Nb at 2.08–2.12 Å, 1 Tb at 2.35 Å
O ×8 at 0.6938 0.3589 0.2416; neighbours 2 Nb at 2.16–2.17 Å, 3 Tb at 2.39–2.69 Å
O ×8 at 0.7236 0.1750 0.2641; neighbours 1 Nb at 2.11 Å, 3 Tb at 2.24–2.40 Å
O ×4 at 0.7385 0.5241 0.0000; neighbours 3 Nb at 2.08–2.14 Å, 1 Tb at 2.30 Å
O ×4 at 0.7379 0.5225 0.5000; neighbours 3 Nb at 2.09–2.13 Å, 1 Tb at 2.32 Å
Volume 250.9 Å³ per formula unit, formation energy -5793 kJ/mol